# Relaxed crystal structures (calculated, from a machine-learned potential, ±0.05 eV per atom)

K5V3F14
Space group Pnnm (No. 58), 44 atoms in the conventional cell
Cell: a = 7.542 Å, b = 7.570 Å, c = 11.644 Å
K ×8 at 0.2900 0.7796 0.2549; neighbours 8 F at 2.54–3.19 Å
K ×2 at 0.0000 0.0000 0.5000; neighbours 8 F at 2.81 Å
V ×2 at 0.5000 0.5000 0.5000; neighbours 6 F at 1.92–1.98 Å
V ×2 at 0.0000 0.5000 0.5000; neighbours 6 F at 1.90–2.01 Å
V ×2 at 0.5000 0.0000 0.5000; neighbours 6 F at 1.91–1.99 Å
F ×4 at 0.5000 0.5000 0.3351; neighbours 1 V at 1.92 Å, 4 K at 2.80–2.94 Å
F ×4 at 0.7445 0.5744 0.5000; neighbours 2 V at 1.93–2.01 Å, 2 K at 3.19 Å
F ×4 at 0.9204 0.7513 0.0000; neighbours 2 V at 1.98–1.99 Å, 2 K at 3.03 Å
F ×8 at 0.9573 0.3250 0.3862; neighbours 1 V at 1.90 Å, 3 K at 2.54–2.81 Å
F ×8 at 0.1744 0.5475 0.1144; neighbours 1 V at 1.91 Å, 3 K at 2.55–2.82 Å
Volume 332.4 Å³ per formula unit, formation energy -70.32 eV per formula unit

Sn4GeTe4Se
Space group R3m (No. 160), 30 atoms in the conventional cell
Cell: a = 4.326 Å, c = 54.387 Å
Sn ×3 at 0.6667 0.3333 0.9410; neighbours 3 Se at 2.87 Å, 3 Te at 3.27 Å
Sn ×3 at 0.3333 0.6667 0.8710; neighbours 6 Te at 3.02–3.27 Å
Sn ×3 at 0.0000 0.0000 0.8011; neighbours 6 Te at 3.02–3.27 Å
Sn ×3 at 0.6667 0.3333 0.7311; neighbours 6 Te at 3.02–3.27 Å
Ge ×3 at 0.0000 0.0000 0.9988; neighbours 3 Te at 2.89 Å
Te ×3 at 0.0000 0.0000 0.9021; neighbours 6 Sn at 3.02–3.27 Å
Te ×3 at 0.6667 0.3333 0.8322; neighbours 6 Sn at 3.02–3.27 Å
Te ×3 at 0.3333 0.6667 0.7624; neighbours 6 Sn at 3.02–3.27 Å
Te ×3 at 0.0000 0.0000 0.6924; neighbours 3 Ge at 2.89 Å, 3 Sn at 3.27 Å
Se ×3 at 0.3333 0.6667 0.9671; neighbours 3 Sn at 2.87 Å
Volume 293.8 Å³ per formula unit, formation energy -2.66 eV per formula unit

CoH3N5S2O6
Space group P2_12_12_1 (No. 19), 68 atoms in the conventional cell
Cell: a = 5.500 Å, b = 8.240 Å, c = 19.691 Å
Co ×4 at 0.2746 0.2358 0.7151; neighbours 3 N at 1.58–1.65 Å
H ×4 at 0.5014 0.1974 0.8886; neighbours 1 N at 1.04 Å
H ×4 at 0.7024 0.3260 0.7532; neighbours 1 N at 1.02 Å
H ×4 at 0.0838 0.0053 0.8959; neighbours 1 N at 1.04 Å
S ×4 at 0.6043 0.1209 0.5411; neighbours 3 O at 1.41 Å
S ×4 at 0.5418 0.1996 0.0851; neighbours 3 O at 1.42–1.45 Å, 1 N at 1.84 Å
N ×4 at 0.1321 0.3664 0.6715; neighbours 1 Co at 1.58 Å
N ×4 at 0.5514 0.2557 0.7456; neighbours 1 H at 1.02 Å, 1 Co at 1.65 Å
N ×4 at 0.5892 0.5872 0.6141; neighbours 1 H at 1.04 Å, 1 N at 1.22 Å
N ×4 at 0.1953 0.1064 0.8984; neighbours 1 H at 1.04 Å, 1 N at 1.22 Å, 1 S at 1.84 Å
N ×4 at 0.1167 0.0703 0.7312; neighbours 1 Co at 1.65 Å
O ×4 at 0.8097 0.9341 0.9771; neighbours 1 S at 1.42 Å
O ×4 at 0.6353 0.5833 0.9381; neighbours 1 S at 1.41 Å
O ×4 at 0.7432 0.2372 0.5772; neighbours 1 S at 1.42 Å
O ×4 at 0.8500 0.2845 0.8665; neighbours 1 S at 1.43 Å
O ×4 at 0.9830 0.2905 0.9849; neighbours 1 S at 1.42 Å
O ×4 at 0.7372 0.0906 0.1040; neighbours 1 S at 1.45 Å
Volume 223.1 Å³ per formula unit, formation energy 0.00 eV per formula unit